# Crystal structure (computed, ±3 kJ/mol per atom)

### MgCo2La2Cr2O12
Space group P1 (No. 1), 19 atoms in the conventional cell
Cell: a = 5.355 Å, b = 6.319 Å, c = 7.046 Å, α = 90.56 °, β = 90.26 °, γ = 95.47 °
La ×1; neighbours 9 O at 2.40–3.08 Å
La ×1; neighbours 8 O at 2.41–2.68 Å
Mg ×1; neighbours 5 O at 1.99–2.13 Å
Cr ×1; neighbours 5 O at 1.59–1.93 Å
Cr ×1; neighbours 5 O at 1.66–2.05 Å
Co ×1; neighbours 5 O at 1.85–2.17 Å
Co ×1; neighbours 5 O at 1.77–2.53 Å
O ×1; neighbours 1 Co at 1.81 Å, 1 Cr at 2.05 Å, 1 Mg at 2.09 Å, 1 La at 2.62 Å
O ×1; neighbours 1 Cr at 1.66 Å, 1 Co at 2.17 Å, 1 La at 2.61 Å
O ×1; neighbours 1 Cr at 1.88 Å, 1 Co at 1.91 Å, 1 Mg at 2.13 Å, 1 La at 2.40 Å
O ×1; neighbours 1 Cr at 1.71 Å, 2 La at 2.44–2.55 Å
O ×1; neighbours 1 Co at 1.77 Å, 2 La at 2.45–2.51 Å
O ×1; neighbours 1 Cr at 1.93 Å, 1 Co at 1.96 Å, 1 Mg at 1.99 Å, 1 La at 2.50 Å
O ×1; neighbours 1 Co at 1.85 Å, 1 Cr at 1.87 Å, 2 La at 2.60–3.08 Å
O ×1; neighbours 1 Cr at 1.59 Å, 1 Co at 2.53 Å, 1 La at 2.68 Å
O ×1; neighbours 1 Cr at 1.82 Å, 1 Co at 1.90 Å, 1 La at 2.48 Å
O ×1; neighbours 1 Cr at 1.83 Å, 1 Mg at 2.10 Å, 2 La at 2.41–2.47 Å
O ×1; neighbours 1 Co at 1.92 Å, 1 Mg at 2.03 Å, 2 La at 2.44–2.49 Å
O ×1; neighbours 1 Cr at 1.80 Å, 1 Co at 1.84 Å, 1 La at 2.53 Å
Volume 237.3 Å³ per formula unit, formation energy -4056 kJ/mol